Relaxed crystal structures (computed, ±0.07 eV/atom)

### ThAg2Cd
Space group Fm-3m (No. 225), 16 atoms in the conventional cell
Cell: a = 7.056 Å
Th ×4 at 0.5000 0.5000 0.5000; neighbours 8 Ag at 3.06 Å, 6 Cd at 3.53 Å, 12 Th at 4.99 Å
Cd ×4 at 0.0000 0.0000 0.0000; neighbours 8 Ag at 3.06 Å, 6 Th at 3.53 Å
Ag ×8 at 0.7500 0.2500 0.2500; neighbours 4 Cd at 3.06 Å, 4 Th at 3.06 Å, 6 Ag at 3.53 Å
Volume 87.8 Å³ per formula unit, formation energy −0.170 eV/atom
Same arrangement of atoms: LuPaTc2, HoTaOs2, TbCu2In, TmRh2Sb

### Y2AgCd
Space group Fm-3m (No. 225), 16 atoms in the conventional cell
Cell: a = 7.317 Å
Y ×8 at 0.7500 0.7500 0.2500; neighbours 4 Ag at 3.17 Å, 4 Cd at 3.17 Å, 6 Y at 3.66 Å
Cd ×4 at 0.0000 0.0000 0.5000; neighbours 8 Y at 3.17 Å
Ag ×4 at 0.5000 0.0000 0.5000; neighbours 8 Y at 3.17 Å
Volume 97.9 Å³ per formula unit, formation energy −0.326 eV/atom
Same arrangement of atoms: LiSc2Ga, Sm2CdAl, LiLu2Al, LiTm2Co